Relaxed crystal structures (computed, from a machine-learned potential, ±6 kJ/mol per atom)

### K3Cu3Ta2S8
Space group C2/c (No. 15), 64 atoms in the conventional cell
Cell: a = 23.470 Å, b = 5.536 Å, c = 14.083 Å, β = 120.45 °
K ×8 at 0.1928 0.5451 0.0967
K ×4 at 0.0000 0.0000 0.5000
Ta ×8 at 0.8737 0.2872 0.2201
Cu ×4 at 0.0000 0.2829 0.2500
Cu ×8 at 0.1226 0.7868 0.2817
S ×8 at 0.9080 0.0552 0.1228
S ×8 at 0.9610 0.5224 0.3423
S ×8 at 0.3434 0.5379 0.3156
S ×8 at 0.2116 0.5313 0.3915
Volume 394.3 Å³ per formula unit, formation energy -1701 kJ/mol

---

### PaSb3
Space group P6_3/mmc (No. 194), 8 atoms in the conventional cell
Cell: a = 6.350 Å, c = 5.776 Å
Pa ×2 at 0.3333 0.6667 0.7500
Sb ×6 at 0.1727 0.3454 0.2500
Volume 100.8 Å³ per formula unit, formation energy -163 kJ/mol

---

### LiMgPO4
Space group Pnma (No. 62), 28 atoms in the conventional cell
Cell: a = 10.079 Å, b = 5.864 Å, c = 4.658 Å
Li ×4 at 0.5000 0.5000 0.5000
Mg ×4 at 0.2225 0.2500 0.5178
P ×4 at 0.0943 0.7500 0.5832
O ×8 at 0.8342 0.0432 0.2791
O ×4 at 0.6004 0.7500 0.2425
O ×4 at 0.0478 0.2500 0.2990
Volume 68.8 Å³ per formula unit, formation energy -1966 kJ/mol